# Relaxed crystal structures (computed, machine-learned potential, ±3 kJ/mol per atom)

Na10Hf4Ta4Si11SO48
Space group P1 (No. 1), 234 atoms in the conventional cell
Cell: a = 8.953 Å, b = 15.503 Å, c = 22.205 Å, α = 89.71 °, β = 89.93 °, γ = 89.90 °
Na: neighbours 6 to 8 O at 2.30–3.05 Å
Hf: neighbours 6 O at 1.96–2.31 Å
Ta: neighbours 6 O at 1.89–2.06 Å
Si: neighbours 4 O at 1.59–1.65 Å
S: neighbours 4 O at 1.46 Å
O: neighbours 0 to 1 S at 1.46 Å, 0 to 1 Hf at 1.96–2.31 Å, 0 to 1 Si at 1.59–1.65 Å, 0 to 3 Na at 2.30–3.05 Å, 0 to 1 Ta at 1.89–2.06 Å
Volume 1027.3 Å³ per formula unit, formation energy -22699 kJ/mol

Na4Hf2Ta2Si5SO24
Space group P1 (No. 1), 114 atoms in the conventional cell
Cell: a = 8.889 Å, b = 8.902 Å, c = 22.354 Å, α = 89.20 °, β = 89.40 °, γ = 60.06 °
Na: neighbours 5 to 8 O at 2.29–3.02 Å
Hf: neighbours 6 O at 1.96–2.30 Å
Ta: neighbours 6 O at 1.87–2.21 Å
Si: neighbours 4 O at 1.58–1.66 Å
S: neighbours 4 O at 1.46–1.48 Å
O: neighbours 0 to 1 Si at 1.58–1.66 Å, 0 to 1 Hf at 1.96–2.30 Å, 0 to 3 Na at 2.29–3.02 Å, 0 to 1 Ta at 1.87–2.21 Å, 0 to 1 S at 1.46–1.48 Å
Volume 510.9 Å³ per formula unit, formation energy -10835 kJ/mol

NaHf3TaSi3S3O24
Space group P1 (No. 1), 105 atoms in the conventional cell
Cell: a = 8.807 Å, b = 8.816 Å, c = 22.805 Å, α = 89.95 °, β = 89.52 °, γ = 60.20 °
Na: neighbours 5 to 6 O at 2.21–2.80 Å
Hf: neighbours 6 O at 1.90–2.35 Å
Ta: neighbours 6 O at 1.81–2.27 Å
Si: neighbours 4 O at 1.58–1.68 Å
S: neighbours 4 O at 1.44–1.49 Å
O: neighbours 0 to 1 S at 1.44–1.49 Å, 0 to 1 Hf at 1.90–2.35 Å, 0 to 1 Si at 1.58–1.68 Å, 0 to 1 Na at 2.21–2.80 Å, 0 to 1 Ta at 1.81–2.27 Å
Volume 512.2 Å³ per formula unit, formation energy -9151 kJ/mol

Na2Hf2Ti2Si3S3O24
Space group P1 (No. 1), 108 atoms in the conventional cell
Cell: a = 8.695 Å, b = 8.699 Å, c = 22.384 Å, α = 88.83 °, β = 89.33 °, γ = 60.13 °
Na: neighbours 5 to 6 O at 2.28–3.02 Å
Hf: neighbours 6 O at 1.90–2.31 Å
Ti: neighbours 6 O at 1.74–2.41 Å
Si: neighbours 4 O at 1.58–1.68 Å
S: neighbours 4 O at 1.44–1.50 Å
O: neighbours 0 to 1 Si at 1.58–1.68 Å, 0 to 1 Hf at 1.90–2.31 Å, 0 to 1 S at 1.44–1.50 Å, 0 to 1 Na at 2.28–3.02 Å, 0 to 1 Ti at 1.74–2.41 Å
Volume 489.3 Å³ per formula unit, formation energy -9289 kJ/mol